Crystal structures (computed, machine-learned potential, ±0.05 eV per atom)

Na6V2B4PO16
Space group C2/c (No. 15), 116 atoms in the conventional cell
Cell: a = 13.716 Å, b = 13.440 Å, c = 9.731 Å, β = 134.28 °
Na ×8 at 0.7375 0.1816 0.8194
Na ×8 at 0.1639 0.4258 0.6547
Na ×4 at 0.5000 0.3397 0.7500
Na ×4 at 0.5000 0.9102 0.7500
V ×4 at 0.0000 0.0000 0.5000
V ×4 at 0.2500 0.7500 0.5000
B ×8 at 0.4974 0.7137 0.9176
B ×8 at 0.1724 0.0369 0.9124
P ×4 at 0.5000 0.1250 0.7500
O ×8 at 0.8601 0.9789 0.9829
O ×8 at 0.3664 0.2718 0.9622
O ×8 at 0.9529 0.1332 0.9516
O ×8 at 0.4024 0.7762 0.7707
O ×8 at 0.4522 0.0587 0.8233
O ×8 at 0.8801 0.9717 0.7340
O ×8 at 0.2428 0.6110 0.5406
O ×8 at 0.6191 0.1920 0.9147
Volume 321.1 Å³ per formula unit, formation energy -70.99 eV per formula unit

---

SrLa3
Space group I4/mmm (No. 139), 8 atoms in the conventional cell
Cell: a = 5.447 Å, c = 10.873 Å
Sr ×2 at 0.5000 0.5000 0.5000
La ×4 at 0.0000 0.5000 0.2500
La ×2 at 0.5000 0.5000 0.0000
Volume 161.3 Å³ per formula unit, formation energy 0.53 eV per formula unit

* * *

### TbMo3Fe9
Space group Imm2 (No. 44), 26 atoms in the conventional cell
Cell: a = 4.808 Å, b = 8.591 Å, c = 8.591 Å
Tb ×2 at 0.5000 0.5000 0.4926; neighbours 17 Fe at 3.00–3.31 Å, 3 Mo at 3.09–3.14 Å, 2 Tb at 4.81 Å
Fe ×8 at 0.2512 0.2504 0.2502; neighbours 7 Fe at 2.39–2.62 Å, 3 Mo at 2.62–2.65 Å, 2 Tb at 3.22–3.31 Å
Fe ×2 at 0.0000 0.5000 0.7113; neighbours 6 Fe at 2.48–2.63 Å, 4 Mo at 2.72–2.78 Å, 2 Tb at 3.05 Å
Fe ×2 at 0.0000 0.5000 0.2845; neighbours 8 Fe at 2.48–2.69 Å, 2 Mo at 2.71 Å, 2 Tb at 3.00 Å
Fe ×4 at 0.5000 0.7765 0.0021; neighbours 7 Fe at 2.45–2.68 Å, 3 Mo at 2.67 Å, 2 Tb at 3.08 Å
Fe ×2 at 0.5000 0.5000 0.1430; neighbours 5 Mo at 2.44–2.95 Å, 8 Fe at 2.62–2.69 Å, 1 Tb at 3.00 Å
Mo ×2 at 0.5000 0.5000 0.8585; neighbours 9 Fe at 2.44–2.72 Å, 4 Mo at 2.96 Å, 1 Tb at 3.14 Å
Mo ×4 at 0.0000 0.3591 0.0026; neighbours 3 Mo at 2.42–2.96 Å, 10 Fe at 2.62–2.95 Å, 1 Tb at 3.09 Å
Volume 177.4 Å³ per formula unit, formation energy 0.43 eV per formula unit

### Rb4Ti2P6Se25
Space group Fdd2 (No. 43), 296 atoms in the conventional cell
Cell: a = 35.385 Å, b = 37.134 Å, c = 6.535 Å
Rb ×16 at 0.0731 0.0734 0.9335; neighbours 9 Se at 3.42–3.95 Å
Rb ×16 at 0.0529 0.3546 0.6697; neighbours 10 Se at 3.43–4.10 Å
Ti ×16 at 0.3767 0.2823 0.3134; neighbours 6 Se at 2.53–2.58 Å
P ×16 at 0.2851 0.2851 0.3391; neighbours 4 Se at 2.11–2.29 Å
P ×16 at 0.3327 0.1087 0.7083; neighbours 4 Se at 2.12–2.29 Å
P ×16 at 0.3233 0.4612 0.9221; neighbours 4 Se at 2.13–2.28 Å
Se ×16 at 0.3710 0.0728 0.8779; neighbours 1 P at 2.20 Å, 1 Ti at 2.55 Å, 1 Rb at 4.04 Å
Se ×8 at 0.2500 0.2500 0.1217; neighbours 2 P at 2.29 Å, 2 Rb at 3.78 Å
Se ×16 at 0.2248 0.3875 0.8682; neighbours 1 P at 2.29 Å, 1 Se at 2.33 Å, 2 Rb at 3.58–4.04 Å
Se ×16 at 0.0987 0.0864 0.4340; neighbours 1 P at 2.12 Å, 3 Rb at 3.42–3.55 Å
Se ×16 at 0.3624 0.4947 0.7392; neighbours 1 P at 2.21 Å, 1 Ti at 2.57 Å, 1 Rb at 3.64 Å
Se ×16 at 0.1777 0.1893 0.1090; neighbours 1 P at 2.21 Å, 1 Ti at 2.57 Å, 1 Rb at 3.81 Å
Se ×16 at 0.2490 0.1811 0.5226; neighbours 1 P at 2.11 Å, 2 Rb at 3.44 Å
Se ×16 at 0.4223 0.2364 0.4768; neighbours 1 P at 2.20 Å, 1 Ti at 2.58 Å, 1 Rb at 3.71 Å
Se ×16 at 0.2335 0.0238 0.7813; neighbours 1 P at 2.28 Å, 1 Se at 2.34 Å, 1 Rb at 4.03 Å
Se ×16 at 0.0767 0.1713 0.1686; neighbours 1 P at 2.21 Å, 1 Ti at 2.56 Å, 1 Rb at 3.95 Å
Se ×16 at 0.4250 0.0013 0.7648; neighbours 1 P at 2.21 Å, 1 Ti at 2.53 Å, 1 Rb at 3.52 Å
Se ×16 at 0.0198 0.1942 0.7682; neighbours 2 Se at 2.33 Å, 1 Rb at 4.10 Å
Se ×16 at 0.0810 0.3457 0.1701; neighbours 1 P at 2.13 Å, 3 Rb at 3.43–3.50 Å
Volume 1073.3 Å³ per formula unit, formation energy -21.04 eV per formula unit

### As2TeO4
Space group P1 (No. 1), 7 atoms in the conventional cell
Cell: a = 3.964 Å, b = 5.940 Å, c = 6.035 Å, α = 62.04 °, β = 84.44 °, γ = 72.27 °
Te ×1 at 0.6819 0.5023 0.6457; neighbours 4 O at 1.98–2.02 Å, 1 As at 2.98 Å
As ×1 at 0.6196 0.4832 0.1677; neighbours 2 O at 1.83 Å, 1 As at 2.57 Å, 1 Te at 2.98 Å
As ×1 at 0.5357 0.0627 0.1854; neighbours 2 O at 1.79–1.81 Å, 1 As at 2.57 Å
O ×1 at 0.8793 0.8056 0.4196; neighbours 1 As at 1.81 Å, 1 Te at 2.02 Å
O ×1 at 0.9368 0.3320 0.4384; neighbours 1 As at 1.84 Å, 1 Te at 1.98 Å
O ×1 at 0.9134 0.5298 0.9064; neighbours 1 As at 1.83 Å, 1 Te at 1.99 Å
O ×1 at 0.7667 0.1181 0.9028; neighbours 1 As at 1.79 Å, 1 Te at 2.01 Å
Volume 119.4 Å³ per formula unit, formation energy -5.63 eV per formula unit

### Na3ScGaP3O12
Space group P1 (No. 1), 120 atoms in the conventional cell
Cell: a = 8.749 Å, b = 8.761 Å, c = 21.576 Å, α = 90.08 °, β = 90.24 °, γ = 119.94 °
Na: neighbours 6 to 8 O at 2.30–3.03 Å
Sc: neighbours 6 O at 1.97–2.17 Å
Ga: neighbours 6 O at 1.87–2.05 Å
P: neighbours 4 O at 1.51–1.55 Å
O: neighbours 1 P at 1.51–1.55 Å, 0 to 1 Sc at 1.97–2.17 Å, 0 to 3 Na at 2.30–3.03 Å, 0 to 1 Ga at 1.87–2.05 Å
Volume 238.8 Å³ per formula unit, formation energy -55.06 eV per formula unit

### Li3FeP2O8
Space group P2_1/m (No. 11), 28 atoms in the conventional cell
Cell: a = 4.653 Å, b = 5.816 Å, c = 10.030 Å, β = 90.41 °
Li ×2 at 0.0000 0.0000 0.0000; neighbours 6 O at 2.08–2.19 Å
Li ×2 at 0.5195 0.2500 0.7812; neighbours 6 O at 2.02–2.26 Å
Li ×2 at 0.5000 0.0000 0.5000; neighbours 6 O at 2.05–2.16 Å
Fe ×2 at 0.9942 0.2500 0.2797; neighbours 6 O at 1.98–2.06 Å
P ×2 at 0.5851 0.7500 0.9005; neighbours 4 O at 1.51–1.56 Å
P ×2 at 0.0697 0.2500 0.5937; neighbours 4 O at 1.50–1.56 Å
O ×2 at 0.3050 0.2500 0.9570; neighbours 1 P at 1.51 Å, 3 Li at 2.03–2.08 Å
O ×2 at 0.2565 0.7500 0.8899; neighbours 1 P at 1.53 Å, 1 Fe at 2.06 Å, 2 Li at 2.19 Å
O ×2 at 0.7474 0.2500 0.5885; neighbours 1 P at 1.50 Å, 3 Li at 2.05–2.21 Å
O ×2 at 0.7934 0.7500 0.5482; neighbours 1 P at 1.56 Å, 1 Fe at 1.98 Å, 2 Li at 2.05 Å
O ×4 at 0.7268 0.9548 0.8259; neighbours 1 P at 1.56 Å, 2 Li at 2.02–2.17 Å, 1 Fe at 2.06 Å
O ×4 at 0.2022 0.4631 0.6634; neighbours 1 P at 1.55 Å, 1 Fe at 1.99 Å, 2 Li at 2.16–2.26 Å
Volume 135.7 Å³ per formula unit, formation energy -34.90 eV per formula unit

### Sm3Os4Al12
Space group P6_3/mmc (No. 194), 38 atoms in the conventional cell
Cell: a = 8.820 Å, c = 9.544 Å
Sm ×6 at 0.3840 0.1920 0.7500; neighbours 11 Al at 2.93–3.21 Å, 6 Os at 3.37–3.78 Å, 2 Sm at 3.74 Å
Al ×4 at 0.6667 0.3333 0.5121; neighbours 3 Os at 2.55 Å, 6 Al at 2.73–2.97 Å, 3 Sm at 3.13 Å
Al ×12 at 0.3260 0.1630 0.0745; neighbours 3 Os at 2.59–2.67 Å, 6 Al at 2.73–3.00 Å, 3 Sm at 3.13–3.21 Å
Al ×6 at 0.1234 0.5617 0.7500; neighbours 2 Os at 2.57 Å, 8 Al at 2.78–2.97 Å, 2 Sm at 3.05 Å
Al ×2 at 0.0000 0.0000 0.7500; neighbours 2 Os at 2.39 Å, 3 Sm at 2.93 Å, 6 Al at 3.00 Å
Os ×6 at 0.0000 0.5000 0.5000; neighbours 8 Al at 2.55–2.67 Å, 4 Sm at 3.37 Å
Os ×2 at 0.0000 0.0000 0.5000; neighbours 8 Al at 2.39–2.59 Å, 6 Sm at 3.78 Å
Volume 321.5 Å³ per formula unit, formation energy -11.47 eV per formula unit

### Rb2WSe4
Space group Pnma (No. 62), 28 atoms in the conventional cell
Cell: a = 9.953 Å, b = 7.211 Å, c = 12.713 Å
Rb ×4 at 0.9537 0.7500 0.8428; neighbours 9 Se at 3.37–3.66 Å
Rb ×4 at 0.6616 0.7500 0.1123; neighbours 10 Se at 3.60–4.09 Å
W ×4 at 0.7516 0.7500 0.4281; neighbours 4 Se at 2.31–2.33 Å
Se ×8 at 0.6463 0.9924 0.8564; neighbours 1 W at 2.31 Å, 5 Rb at 3.53–4.09 Å
Se ×4 at 0.5232 0.7500 0.3867; neighbours 1 W at 2.33 Å, 5 Rb at 3.51–3.75 Å
Se ×4 at 0.7860 0.7500 0.6083; neighbours 1 W at 2.32 Å, 4 Rb at 3.37–3.64 Å
Volume 228.1 Å³ per formula unit, formation energy -6.34 eV per formula unit

### Mg6CrSi
Space group Amm2 (No. 38), 16 atoms in the conventional cell
Cell: a = 4.832 Å, b = 6.169 Å, c = 10.581 Å
Mg ×4 at 0.0000 0.2564 0.0875; neighbours 1 Si at 2.92 Å, 2 Cr at 2.99 Å, 8 Mg at 3.00–3.16 Å
Mg ×2 at 0.0000 0.5000 0.8319; neighbours 10 Mg at 2.99–3.09 Å, 2 Si at 3.09 Å
Mg ×4 at 0.5000 0.2462 0.9148; neighbours 2 Cr at 2.96–3.16 Å, 8 Mg at 3.01–3.13 Å, 2 Si at 3.01 Å
Mg ×2 at 0.5000 0.5000 0.6656; neighbours 10 Mg at 2.99–3.07 Å, 2 Cr at 3.09 Å
Cr ×2 at 0.5000 0.5000 0.1747; neighbours 2 Si at 2.89 Å, 10 Mg at 2.96–3.16 Å
Si ×2 at 0.0000 0.5000 0.3239; neighbours 2 Cr at 2.89 Å, 8 Mg at 2.92–3.09 Å
Volume 157.7 Å³ per formula unit, formation energy 1.14 eV per formula unit